# Relaxed crystal structures (computed, ±0.07 eV/atom)

P2O5
Space group R3c (No. 161), 84 atoms in the conventional cell
Cell: a = 10.110 Å, c = 13.373 Å
P ×18 at 0.5129 0.3444 0.2941; neighbours 4 O at 1.43–1.59 Å
P ×6 at 0.3333 0.6667 0.2984; neighbours 4 O at 1.43–1.59 Å
O ×18 at 0.3217 0.8020 0.2459; neighbours 2 P at 1.59 Å
O ×18 at 0.4698 0.8131 0.0948; neighbours 2 P at 1.59 Å
O ×6 at 0.3333 0.6667 0.4056; neighbours 1 P at 1.43 Å
O ×18 at 0.3840 0.3537 0.2584; neighbours 1 P at 1.43 Å
Volume 98.6 Å³ per formula unit, formation energy -2.204 eV/atom

---

Zr2P3O12
Space group C2/c (No. 15), 68 atoms in the conventional cell
Cell: a = 15.193 Å, b = 9.127 Å, c = 9.222 Å, β = 124.43 °
Zr ×8 at 0.3919 0.7338 0.9257; neighbours 6 O at 1.99–2.26 Å
P ×8 at 0.3543 0.3948 0.7412; neighbours 4 O at 1.52 Å
P ×4 at 0.5000 0.0389 0.2500; neighbours 4 O at 1.50–1.55 Å
O ×8 at 0.3568 0.5606 0.7706; neighbours 1 P at 1.53 Å, 1 Zr at 1.99 Å
O ×8 at 0.4518 0.3236 0.9009; neighbours 1 P at 1.52 Å, 1 Zr at 2.04 Å
O ×8 at 0.5602 0.1301 0.1983; neighbours 1 P at 1.50 Å, 1 Zr at 2.08 Å
O ×8 at 0.8541 0.1298 0.0778; neighbours 1 P at 1.52 Å, 1 Zr at 2.03 Å
O ×8 at 0.2539 0.3309 0.7156; neighbours 1 P at 1.52 Å, 1 Zr at 2.03 Å
O ×8 at 0.5717 0.9218 0.3885; neighbours 1 P at 1.55 Å, 1 Zr at 2.26 Å
Volume 263.7 Å³ per formula unit, formation energy -2.856 eV/atom

---

Nb4FeP
Space group P4/mcc (No. 124), 12 atoms in the conventional cell
Cell: a = 6.079 Å, c = 5.078 Å
Nb ×8 at 0.1645 0.6601 0.0000; neighbours 2 Fe at 2.59 Å, 2 P at 2.62 Å, 11 Nb at 2.79–3.25 Å
Fe ×2 at 0.5000 0.5000 0.7500; neighbours 2 Fe at 2.54 Å, 8 Nb at 2.59 Å
P ×2 at 0.0000 0.0000 0.7500; neighbours 2 P at 2.54 Å, 8 Nb at 2.62 Å
Volume 93.8 Å³ per formula unit, formation energy -0.416 eV/atom
Same arrangement of atoms: Ta4CoP, Ta4FeP, Nb4NiSi, Nb4CoSi

---

Pu2Pt3Si3
Space group Amm2 (No. 38), 16 atoms in the conventional cell
Cell: a = 2.838 Å, b = 3.965 Å, c = 25.133 Å
Pu ×2 at 0.5000 0.0000 0.1488; neighbours 4 Pu at 2.84–3.97 Å, 5 Si at 2.93–2.95 Å, 6 Pt at 3.29–3.32 Å
Pu ×2 at 0.5000 0.0000 0.9120; neighbours 4 Pu at 2.84–3.97 Å, 4 Si at 2.94 Å, 6 Pt at 3.00–3.30 Å
Si ×2 at 0.0000 0.5000 0.9772; neighbours 2 Pt at 2.39 Å, 4 Pu at 2.94 Å
Si ×2 at 0.0000 0.5000 0.0845; neighbours 2 Pt at 2.40 Å, 4 Pu at 2.93 Å
Si ×2 at 0.5000 0.0000 0.2661; neighbours 6 Pt at 2.39–2.54 Å, 1 Pu at 2.95 Å
Pt ×2 at 0.0000 0.5000 0.8425; neighbours 2 Si at 2.39 Å, 4 Pt at 2.84–3.28 Å, 4 Pu at 3.00 Å
Pt ×2 at 0.0000 0.5000 0.2385; neighbours 4 Si at 2.54 Å, 4 Pt at 2.84–3.28 Å, 4 Pu at 3.32 Å
Pt ×2 at 0.0000 0.0000 0.0306; neighbours 4 Si at 2.39 Å, 2 Pt at 2.84 Å, 4 Pu at 3.29 Å
Volume 141.4 Å³ per formula unit, formation energy -0.627 eV/atom

---

Mg2Cd
Space group Cmcm (No. 63), 12 atoms in the conventional cell
Cell: a = 3.180 Å, b = 15.972 Å, c = 5.063 Å
Mg ×4 at 0.0000 0.8965 0.2500; neighbours 6 Cd at 3.04–3.07 Å, 6 Mg at 3.15–3.22 Å
Mg ×4 at 0.5000 0.7213 0.2500; neighbours 2 Cd at 3.05 Å, 10 Mg at 3.13–3.22 Å
Cd ×4 at 0.0000 0.5586 0.2500; neighbours 8 Mg at 3.04–3.07 Å, 4 Cd at 3.15–3.18 Å
Volume 64.3 Å³ per formula unit, formation energy -0.053 eV/atom

---

VP2O7
Space group P2_1/c (No. 14), 40 atoms in the conventional cell
Cell: a = 6.910 Å, b = 7.955 Å, c = 8.890 Å, β = 114.30 °
V ×4 at 0.7297 0.0963 0.1070; neighbours 6 O at 1.77–2.13 Å
P ×4 at 0.5758 0.7314 0.7473; neighbours 4 O at 1.45–1.59 Å
P ×4 at 0.0463 0.2376 0.4576; neighbours 4 O at 1.50–1.58 Å
O ×4 at 0.2338 0.1461 0.6022; neighbours 2 P at 1.58 Å
O ×4 at 0.6282 0.6144 0.1850; neighbours 1 P at 1.45 Å
O ×4 at 0.1356 0.4002 0.4246; neighbours 1 P at 1.51 Å, 1 V at 1.90 Å
O ×4 at 0.4917 0.0817 0.8770; neighbours 1 P at 1.56 Å, 2 V at 2.03–2.13 Å
O ×4 at 0.9667 0.1124 0.3194; neighbours 1 P at 1.50 Å, 1 V at 1.93 Å
O ×4 at 0.8711 0.2303 0.0163; neighbours 1 P at 1.52 Å, 1 V at 1.84 Å
O ×4 at 0.4076 0.7441 0.3238; neighbours 1 P at 1.58 Å, 1 V at 1.77 Å
Volume 111.3 Å³ per formula unit, formation energy -2.369 eV/atom